# Relaxed crystal structure (computed, machine-learned potential, ±0.03 eV/atom)

### MnCd2Te3
Space group P3m1 (No. 156), 6 atoms in the conventional cell
Cell: a = 4.548 Å, c = 11.100 Å
Mn ×1 at 0.0000 0.0000 0.6643
Cd ×1 at 0.6667 0.3333 0.9983
Cd ×1 at 0.3333 0.6667 0.3367
Te ×1 at 0.6667 0.3333 0.2503
Te ×1 at 0.3333 0.6667 0.5892
Te ×1 at 0.0000 0.0000 0.9113
Volume 198.8 Å³ per formula unit, formation energy -0.547 eV/atom